Relaxed crystal structures (computed, ±0.7 kcal/mol per atom)

### MgPmS3
Space group C2/m (No. 12), 20 atoms in the conventional cell
Cell: a = 7.865 Å, b = 11.324 Å, c = 6.713 Å, β = 118.01 °
Pm ×4 at 0.2169 0.0000 0.7552; neighbours 6 S at 2.72–2.96 Å
Mg ×4 at 0.5000 0.8393 0.5000; neighbours 6 S at 2.49–2.97 Å
S ×8 at 0.4204 0.6531 0.6486; neighbours 2 Mg at 2.53–2.97 Å, 2 Pm at 2.72–2.96 Å
S ×4 at 0.4227 0.0000 0.2163; neighbours 2 Mg at 2.49 Å, 2 Pm at 2.74 Å
Volume 132.0 Å³ per formula unit, formation energy -167 kcal/mol

### MgPm2S4
Space group Pca2_1 (No. 29), 56 atoms in the conventional cell
Cell: a = 12.820 Å, b = 7.684 Å, c = 12.795 Å
Pm ×4 at 0.8905 0.6179 0.3153; neighbours 6 S at 2.72–2.80 Å
Pm ×4 at 0.8726 0.1186 0.6742; neighbours 6 S at 2.71–2.80 Å
Pm ×4 at 0.8658 0.8751 0.0067; neighbours 7 S at 2.76–3.04 Å
Pm ×4 at 0.8641 0.3751 0.0076; neighbours 7 S at 2.76–3.06 Å
Mg ×4 at 0.8929 0.1241 0.3082; neighbours 6 S at 2.52–2.78 Å
Mg ×4 at 0.8748 0.6261 0.6793; neighbours 6 S at 2.51–2.72 Å
S ×4 at 0.9883 0.6199 0.1209; neighbours 1 Mg at 2.69 Å, 4 Pm at 2.77–2.91 Å
S ×4 at 0.9693 0.1208 0.8705; neighbours 1 Mg at 2.70 Å, 4 Pm at 2.79–2.95 Å
S ×4 at 0.9787 0.1317 0.1312; neighbours 2 Mg at 2.52–2.71 Å, 3 Pm at 2.76–2.92 Å
S ×4 at 0.9568 0.6308 0.8607; neighbours 2 Mg at 2.55–2.78 Å, 3 Pm at 2.80–2.97 Å
S ×4 at 0.7896 0.6261 0.5023; neighbours 1 Mg at 2.51 Å, 3 Pm at 2.72–2.76 Å
S ×4 at 0.7898 0.1243 0.4768; neighbours 1 Mg at 2.53 Å, 3 Pm at 2.74–2.79 Å
S ×4 at 0.7662 0.3735 0.2253; neighbours 2 Mg at 2.72 Å, 3 Pm at 2.72–3.06 Å
S ×4 at 0.7699 0.8717 0.2240; neighbours 2 Mg at 2.71 Å, 3 Pm at 2.71–3.04 Å
Volume 157.6 Å³ per formula unit, formation energy -354 kcal/mol

### MgPm2S4
Space group P-1 (No. 2), 28 atoms in the conventional cell
Cell: a = 7.064 Å, b = 10.007 Å, c = 10.528 Å, α = 63.75 °, β = 83.07 °, γ = 76.29 °
Pm ×2 at 0.1860 0.3429 0.2791; neighbours 7 S at 2.70–3.75 Å
Pm ×2 at 0.7724 0.9235 0.9443; neighbours 7 S at 2.73–3.56 Å
Pm ×2 at 0.2594 0.9173 0.6491; neighbours 7 S at 2.76–3.00 Å
Pm ×2 at 0.1861 0.3451 0.6684; neighbours 7 S at 2.76–3.11 Å
Mg ×2 at 0.3030 0.7670 0.3909; neighbours 5 S at 2.48–2.62 Å
Mg ×2 at 0.7194 0.4836 0.0796; neighbours 5 S at 2.52–2.68 Å
S ×2 at 0.9897 0.6300 0.0556; neighbours 2 Mg at 2.60–2.68 Å, 4 Pm at 2.76–3.75 Å
S ×2 at 0.9068 0.9412 0.1740; neighbours 4 Pm at 2.79 Å
S ×2 at 0.4077 0.1788 0.5179; neighbours 1 Mg at 2.62 Å, 4 Pm at 2.75–3.00 Å
S ×2 at 0.2112 0.6360 0.6592; neighbours 2 Mg at 2.52–2.61 Å, 3 Pm at 2.78–2.92 Å
S ×2 at 0.2070 0.5474 0.3835; neighbours 1 Mg at 2.48 Å, 3 Pm at 2.76–2.79 Å
S ×2 at 0.1527 0.0415 0.3481; neighbours 1 Mg at 2.55 Å, 4 Pm at 2.83–2.97 Å
S ×2 at 0.5094 0.1935 0.8393; neighbours 1 Mg at 2.53 Å, 3 Pm at 2.73–2.86 Å
S ×2 at 0.5028 0.6986 0.8850; neighbours 2 Mg at 2.54–2.56 Å, 3 Pm at 2.70–3.56 Å
Volume 162.1 Å³ per formula unit, formation energy -339 kcal/mol


Relaxed crystal structures (±1.2 kcal/mol per atom)

Mg2PmSc
Space group Fm-3m (No. 225), 16 atoms in the conventional cell
Cell: a = 7.418 Å
Pm ×4 at 0.0000 0.0000 0.0000; neighbours 8 Mg at 3.21 Å, 6 Sc at 3.71 Å
Mg ×8 at 0.7500 0.7500 0.2500; neighbours 4 Pm at 3.21 Å, 4 Sc at 3.21 Å
Sc ×4 at 0.5000 0.5000 0.5000; neighbours 8 Mg at 3.21 Å, 6 Pm at 3.71 Å
Volume 102.0 Å³ per formula unit, formation energy -7 kcal/mol
Same arrangement of atoms: NaGdHg2, Mg2YbAc, DyYZn2, SmAu2Tl

MgPmSe3
Space group P-1 (No. 2), 10 atoms in the conventional cell
Cell: a = 5.857 Å, b = 7.193 Å, c = 7.287 Å, α = 111.59 °, β = 97.22 °, γ = 113.84 °
Pm ×2 at 0.0656 0.8471 0.1938; neighbours 7 Se at 2.91–3.26 Å
Mg ×2 at 0.3306 0.6684 0.4990; neighbours 6 Se at 2.68–2.73 Å
Se ×2 at 0.8579 0.3988 0.1993; neighbours 2 Mg at 2.69 Å, 2 Pm at 2.96 Å
Se ×2 at 0.3192 0.3042 0.2028; neighbours 2 Mg at 2.68 Å, 2 Pm at 2.95–2.98 Å
Se ×2 at 0.6579 0.9218 0.3459; neighbours 2 Mg at 2.71–2.73 Å, 3 Pm at 2.91–3.26 Å
Volume 123.6 Å³ per formula unit, formation energy -173 kcal/mol

MgPm2Se4
Space group Pnma (No. 62), 28 atoms in the conventional cell
Cell: a = 14.254 Å, b = 8.377 Å, c = 6.859 Å
Pm ×4 at 0.5000 0.5000 0.0000; neighbours 6 Se at 2.89–2.93 Å
Pm ×4 at 0.2690 0.2500 0.4894; neighbours 6 Se at 2.89–2.96 Å
Mg ×4 at 0.4038 0.7500 0.4136; neighbours 4 Se at 2.51–2.59 Å
Se ×8 at 0.3285 0.5118 0.2352; neighbours 1 Mg at 2.58 Å, 3 Pm at 2.93–2.96 Å
Se ×4 at 0.4309 0.2500 0.7433; neighbours 1 Mg at 2.59 Å, 3 Pm at 2.89–2.91 Å
Se ×4 at 0.4098 0.7500 0.7791; neighbours 1 Mg at 2.51 Å, 3 Pm at 2.89–2.93 Å
Volume 204.8 Å³ per formula unit, formation energy -317 kcal/mol

MgPm2Tl
Space group Fm-3m (No. 225), 16 atoms in the conventional cell
Cell: a = 7.623 Å
Pm ×8 at 0.7500 0.7500 0.2500; neighbours 4 Tl at 3.30 Å, 4 Mg at 3.30 Å, 6 Pm at 3.81 Å
Mg ×4 at 0.0000 0.5000 0.0000; neighbours 8 Pm at 3.30 Å
Tl ×4 at 0.0000 0.0000 0.0000; neighbours 8 Pm at 3.30 Å
Volume 110.8 Å³ per formula unit, formation energy -33 kcal/mol
Same arrangement of atoms: Yb2AgHg, Nd2AgHg, Pr2AgHg, Er2TlIn

MgPmTl2
Space group Fm-3m (No. 225), 16 atoms in the conventional cell
Cell: a = 7.401 Å
Pm ×4 at 0.5000 0.0000 0.0000; neighbours 8 Tl at 3.20 Å, 6 Mg at 3.70 Å
Mg ×4 at 0.0000 0.5000 0.5000; neighbours 8 Tl at 3.20 Å, 6 Pm at 3.70 Å
Tl ×8 at 0.7500 0.7500 0.7500; neighbours 4 Pm at 3.20 Å, 4 Mg at 3.20 Å
Volume 101.3 Å³ per formula unit, formation energy -35 kcal/mol
Same arrangement of atoms: LaSmTl2, YbLuTl2, NaNdTl2, YbNdHg2

Mg2PmTm
Space group Fm-3m (No. 225), 16 atoms in the conventional cell
Cell: a = 7.568 Å
Pm ×4 at 0.0000 0.5000 0.0000; neighbours 8 Mg at 3.28 Å, 6 Tm at 3.78 Å
Tm ×4 at 0.5000 0.0000 0.5000; neighbours 8 Mg at 3.28 Å, 6 Pm at 3.78 Å
Mg ×8 at 0.7500 0.7500 0.2500; neighbours 4 Tm at 3.28 Å, 4 Pm at 3.28 Å
Volume 108.4 Å³ per formula unit, formation energy -9 kcal/mol
Same arrangement of atoms: YZnHg2, NdCdHg2, NaYbAu2, CsRbK2